Crystal structures (computed, from a machine-learned potential, ±0.05 eV/atom)

DyAl3B4O12
Space group R32 (No. 155), 60 atoms in the conventional cell
Cell: a = 9.262 Å, c = 7.203 Å
Dy ×3 at 0.0000 0.0000 0.5000; neighbours 12 O at 2.32–3.05 Å
Al ×9 at 0.4441 0.4441 0.5000; neighbours 6 O at 1.85–1.92 Å
B ×9 at 0.2239 0.8906 0.3333; neighbours 3 O at 1.36 Å
B ×3 at 0.3333 0.6667 0.6667; neighbours 3 O at 1.38 Å
O ×18 at 0.2174 0.0336 0.3118; neighbours 1 B at 1.36 Å, 1 Al at 1.85 Å, 1 Dy at 2.32 Å
O ×9 at 0.4823 0.8157 0.6667; neighbours 1 B at 1.38 Å, 2 Al at 1.91 Å
O ×9 at 0.0754 0.7421 0.3333; neighbours 1 B at 1.38 Å, 2 Al at 1.92 Å, 2 Dy at 3.05 Å
Volume 178.4 Å³ per formula unit, formation energy -3.222 eV/atom
Same arrangement of atoms: LaSc3B4O12, HoAl3B4O12, YFe3B4O12, GdGa3B4O12

---

Dy5Mo2O12
Space group C2/m (No. 12), 38 atoms in the conventional cell
Cell: a = 12.252 Å, b = 5.688 Å, c = 7.485 Å, β = 107.99 °
Dy ×4 at 0.3066 0.0000 0.1413; neighbours 7 O at 2.28–2.42 Å
Dy ×4 at 0.3145 0.0000 0.6750; neighbours 7 O at 2.27–2.46 Å
Dy ×2 at 0.5000 0.5000 0.0000; neighbours 6 O at 2.21–2.30 Å
Mo ×4 at 0.0000 0.7833 0.5000; neighbours 6 O at 1.93–2.11 Å, 1 Mo at 2.46 Å
O ×8 at 0.1641 0.7438 0.5828; neighbours 1 Mo at 1.93 Å, 3 Dy at 2.28–2.46 Å
O ×8 at 0.3451 0.7519 0.9250; neighbours 4 Dy at 2.28–2.30 Å
O ×4 at 0.4994 0.5000 0.7049; neighbours 2 Mo at 1.97 Å, 1 Dy at 2.21 Å
O ×4 at 0.0009 0.5000 0.6828; neighbours 2 Mo at 2.11 Å, 2 Dy at 2.27–2.32 Å
Volume 248.0 Å³ per formula unit, formation energy -3.337 eV/atom

---

K2Mn2S3O12
Space group P2_12_12_1 (No. 19), 76 atoms in the conventional cell
Cell: a = 9.985 Å, b = 10.012 Å, c = 10.053 Å
K ×4 at 0.6911 0.6705 0.8131; neighbours 12 O at 2.79–3.50 Å
K ×4 at 0.4415 0.4644 0.0575; neighbours 11 O at 2.65–3.39 Å
Mn ×4 at 0.6642 0.3102 0.6540; neighbours 6 O at 2.14–2.21 Å
Mn ×4 at 0.5791 0.1091 0.0950; neighbours 6 O at 2.12–2.21 Å
S ×4 at 0.6320 0.0014 0.7878; neighbours 4 O at 1.47 Å
S ×4 at 0.2596 0.1155 0.0110; neighbours 4 O at 1.47 Å
S ×4 at 0.9734 0.2101 0.6279; neighbours 4 O at 1.46–1.48 Å
O ×4 at 0.3357 0.8043 0.4324; neighbours 1 S at 1.47 Å, 1 Mn at 2.15 Å, 2 K at 2.74–2.87 Å
O ×4 at 0.9928 0.5726 0.8310; neighbours 1 S at 1.48 Å, 1 Mn at 2.15 Å, 2 K at 2.85–3.17 Å
O ×4 at 0.0729 0.2576 0.5308; neighbours 1 S at 1.47 Å, 1 Mn at 2.18 Å, 3 K at 2.80–3.50 Å
O ×4 at 0.9744 0.0975 0.3071; neighbours 1 S at 1.47 Å, 1 Mn at 2.14 Å, 1 K at 2.85 Å
O ×4 at 0.1621 0.7131 0.9298; neighbours 1 S at 1.47 Å, 1 Mn at 2.16 Å, 1 K at 2.85 Å
O ×4 at 0.7521 0.5224 0.0404; neighbours 1 S at 1.48 Å, 1 Mn at 2.19 Å, 3 K at 2.79–3.40 Å
O ×4 at 0.1782 0.4457 0.0833; neighbours 1 S at 1.47 Å, 1 Mn at 2.12 Å, 1 K at 2.65 Å
O ×4 at 0.2196 0.1135 0.1516; neighbours 1 S at 1.47 Å, 1 Mn at 2.17 Å, 1 K at 2.88 Å
O ×4 at 0.9775 0.2991 0.7431; neighbours 1 S at 1.46 Å, 1 Mn at 2.13 Å, 2 K at 3.12–3.33 Å
O ×4 at 0.5809 0.1118 0.7050; neighbours 1 S at 1.47 Å, 1 Mn at 2.21 Å, 2 K at 2.79–3.03 Å
O ×4 at 0.1049 0.8297 0.4918; neighbours 1 S at 1.47 Å, 1 Mn at 2.20 Å, 2 K at 3.05–3.18 Å
O ×4 at 0.2457 0.5649 0.2778; neighbours 1 S at 1.47 Å, 1 Mn at 2.21 Å, 3 K at 2.85–3.39 Å
Volume 251.2 Å³ per formula unit, formation energy -2.004 eV/atom

---

Na3Ca2Zr2P3S3O24
Space group P1 (No. 1), 111 atoms in the conventional cell
Cell: a = 8.894 Å, b = 8.925 Å, c = 22.971 Å, α = 89.61 °, β = 89.76 °, γ = 60.53 °
Na: neighbours 5 to 8 O at 2.27–2.98 Å
Ca: neighbours 6 O at 2.18–2.49 Å
Zr: neighbours 6 O at 1.99–2.18 Å
P: neighbours 4 O at 1.48–1.56 Å
S: neighbours 4 O at 1.44–1.51 Å
O: neighbours 0 to 1 P at 1.48–1.56 Å, 0 to 2 Na at 2.27–2.98 Å, 0 to 1 Ca at 2.18–2.49 Å, 0 to 1 Zr at 1.99–2.18 Å, 0 to 1 S at 1.44–1.51 Å
Volume 529.1 Å³ per formula unit, formation energy -2.637 eV/atom

---

Al2FeO4
Space group P3m1 (No. 156), 42 atoms in the conventional cell
Cell: a = 5.735 Å, c = 14.094 Å
Al ×3 at 0.1648 0.8352 0.1688; neighbours 6 O at 1.87–2.05 Å
Al ×1 at 0.3333 0.6667 0.3336; neighbours 6 O at 1.89–1.91 Å
Al ×3 at 0.5002 0.4998 0.4990; neighbours 6 O at 1.90–1.92 Å
Al ×1 at 0.6667 0.3333 0.6647; neighbours 6 O at 1.90 Å
Al ×3 at 0.8314 0.1686 0.8319; neighbours 6 O at 1.89–1.96 Å
Al ×1 at 0.3333 0.6667 0.9556; neighbours 4 O at 1.81–1.82 Å
Fe ×1 at 0.6667 0.3333 0.0432; neighbours 4 O at 1.95–2.00 Å
Fe ×1 at 0.0000 0.0000 0.3770; neighbours 4 O at 1.95–1.97 Å
Fe ×1 at 0.3333 0.6667 0.7074; neighbours 4 O at 1.97 Å
Fe ×1 at 0.6667 0.3333 0.2876; neighbours 4 O at 1.98–2.02 Å
Fe ×1 at 0.0000 0.0000 0.6259; neighbours 4 O at 1.97–2.03 Å
Fe ×1 at 0.0000 0.0000 0.0027; neighbours 6 O at 2.04–2.13 Å
O ×3 at 0.8461 0.1539 0.0989; neighbours 2 Al at 1.87 Å, 2 Fe at 1.95–2.04 Å
O ×1 at 0.0000 0.0000 0.2388; neighbours 3 Al at 1.91 Å, 1 Fe at 1.95 Å
O ×3 at 0.4768 0.9536 0.2450; neighbours 3 Al at 1.89 Å, 1 Fe at 1.98 Å
O ×3 at 0.1875 0.8125 0.4223; neighbours 3 Al at 1.90 Å, 1 Fe at 1.97 Å
O ×1 at 0.3333 0.6667 0.5679; neighbours 3 Al at 1.92 Å, 1 Fe at 1.97 Å
O ×1 at 0.3333 0.6667 0.0850; neighbours 4 Al at 1.82–2.05 Å
O ×3 at 0.8134 0.6267 0.5777; neighbours 3 Al at 1.90 Å, 1 Fe at 1.97 Å
O ×3 at 0.5215 0.4785 0.7530; neighbours 3 Al at 1.90 Å, 1 Fe at 1.98 Å
O ×1 at 0.6667 0.3333 0.4306; neighbours 3 Al at 1.91 Å, 1 Fe at 2.02 Å
O ×1 at 0.6667 0.3333 0.9013; neighbours 3 Al at 1.91 Å, 1 Fe at 2.00 Å
O ×3 at 0.1654 0.3307 0.9065; neighbours 3 Al at 1.81–1.96 Å, 1 Fe at 2.13 Å
O ×1 at 0.0000 0.0000 0.7697; neighbours 3 Al at 1.89 Å, 1 Fe at 2.03 Å
Volume 66.9 Å³ per formula unit, formation energy -2.897 eV/atom

---

CaPdAl
Space group Pbcm (No. 57), 12 atoms in the conventional cell
Cell: a = 5.718 Å, b = 7.783 Å, c = 5.579 Å
Ca ×4 at 0.8646 0.6001 0.2500; neighbours 5 Pd at 2.98–3.22 Å, 6 Al at 3.24–3.54 Å, 6 Ca at 3.55–4.19 Å
Al ×4 at 0.6039 0.2500 0.0000; neighbours 4 Pd at 2.55–2.61 Å, 2 Al at 2.79 Å, 6 Ca at 3.24–3.54 Å
Pd ×4 at 0.6283 0.9757 0.2500; neighbours 4 Al at 2.55–2.61 Å, 5 Ca at 2.98–3.22 Å, 2 Pd at 3.17 Å
Volume 62.1 Å³ per formula unit, formation energy -0.719 eV/atom

Crystal structures (±0.03 eV/atom)

Li2Cr2O7
Space group P-1 (No. 2), 44 atoms in the conventional cell
Cell: a = 7.216 Å, b = 8.448 Å, c = 10.674 Å, α = 96.76 °, β = 97.82 °, γ = 102.27 °
Li ×2 at 0.0373 0.9357 0.3806; neighbours 4 O at 1.91–2.08 Å
Li ×2 at 0.0978 0.0317 0.8825; neighbours 5 O at 1.95–2.20 Å
Li ×2 at 0.3922 0.6783 0.8263; neighbours 4 O at 1.91–2.03 Å
Li ×2 at 0.2458 0.6350 0.3217; neighbours 4 O at 1.99–2.07 Å
Cr ×2 at 0.8783 0.6743 0.8895; neighbours 4 O at 1.60–1.84 Å
Cr ×2 at 0.9798 0.2865 0.3645; neighbours 4 O at 1.61–1.78 Å
Cr ×2 at 0.3528 0.9179 0.1704; neighbours 5 O at 1.60–2.55 Å
Cr ×2 at 0.3776 0.3083 0.7957; neighbours 4 O at 1.61–1.77 Å
O ×2 at 0.0863 0.5044 0.1544; neighbours 1 Cr at 1.61 Å, 1 Li at 2.04 Å
O ×2 at 0.0196 0.7872 0.0427; neighbours 1 O at 1.47 Å, 2 Cr at 1.84–2.55 Å, 1 Li at 2.04 Å
O ×2 at 0.9805 0.1524 0.4637; neighbours 1 Cr at 1.64 Å, 2 Li at 1.91–2.08 Å
O ×2 at 0.2200 0.6572 0.6556; neighbours 1 Cr at 1.61 Å, 1 Li at 2.03 Å
O ×2 at 0.3104 0.4562 0.8729; neighbours 1 Cr at 1.61 Å, 1 Li at 1.99 Å
O ×2 at 0.0084 0.1880 0.2141; neighbours 2 Cr at 1.78–1.84 Å, 1 Li at 1.96 Å
O ×2 at 0.1560 0.4451 0.4107; neighbours 1 Cr at 1.61 Å, 1 Li at 1.99 Å
O ×2 at 0.1634 0.9393 0.0407; neighbours 1 O at 1.47 Å, 1 Cr at 1.86 Å, 2 Li at 1.98–2.20 Å
O ×2 at 0.2530 0.8747 0.2963; neighbours 1 Cr at 1.65 Å, 2 Li at 2.03–2.07 Å
O ×2 at 0.3407 0.3103 0.1192; neighbours 1 Cr at 1.60 Å, 1 Li at 1.91 Å
O ×2 at 0.1950 0.1481 0.7484; neighbours 1 Cr at 1.65 Å, 2 Li at 1.95 Å
O ×2 at 0.4744 0.3667 0.6767; neighbours 1 Cr at 1.61 Å, 1 Li at 2.02 Å
O ×2 at 0.4442 0.7504 0.1009; neighbours 2 Cr at 1.77–1.81 Å
O ×2 at 0.5217 0.0786 0.1810; neighbours 1 Cr at 1.60 Å, 1 Li at 2.03 Å
Volume 155.7 Å³ per formula unit, formation energy -1.727 eV/atom

Tm2S3
Space group P2_1/m (No. 11), 20 atoms in the conventional cell
Cell: a = 10.820 Å, b = 3.872 Å, c = 11.108 Å, β = 108.59 °
Tm ×2 at 0.1831 0.7500 0.5043; neighbours 7 S at 2.65–2.89 Å
Tm ×2 at 0.5445 0.7500 0.6899; neighbours 8 S at 2.76–2.97 Å
Tm ×2 at 0.9327 0.7500 0.8312; neighbours 6 S at 2.62–2.73 Å
Tm ×2 at 0.6614 0.7500 0.0835; neighbours 6 S at 2.62–2.73 Å
S ×2 at 0.9780 0.7500 0.6131; neighbours 4 Tm at 2.62–2.85 Å
S ×2 at 0.3100 0.7500 0.7512; neighbours 4 Tm at 2.62–2.83 Å
S ×2 at 0.8980 0.7500 0.0629; neighbours 4 Tm at 2.64–2.72 Å
S ×2 at 0.4181 0.7500 0.0983; neighbours 5 Tm at 2.69–2.97 Å
S ×2 at 0.2454 0.7500 0.2778; neighbours 5 Tm at 2.73–2.92 Å
S ×2 at 0.6109 0.7500 0.4628; neighbours 5 Tm at 2.76–2.89 Å
Volume 110.3 Å³ per formula unit, formation energy -2.357 eV/atom

CuN2Cl4O2
Space group P1 (No. 1), 18 atoms in the conventional cell
Cell: a = 6.915 Å, b = 7.465 Å, c = 7.479 Å, α = 83.95 °, β = 84.49 °, γ = 75.83 °
Cu ×1 at 0.4083 0.3333 0.3166; neighbours 2 O at 1.85–1.91 Å, 2 Cl at 2.32–2.41 Å
Cu ×1 at 0.0066 0.9110 0.2053; neighbours 2 O at 1.86–1.91 Å, 2 N at 1.87–2.53 Å, 1 Cl at 2.30 Å
N ×1 at 0.3334 0.1037 0.5763; neighbours 1 Cl at 1.60 Å
N ×1 at 0.9311 0.6902 0.1885; neighbours 1 Cl at 1.59 Å, 1 Cu at 1.87 Å
N ×1 at 0.8148 0.9354 0.5102; neighbours 1 Cl at 1.60 Å, 1 Cu at 2.53 Å
N ×1 at 0.3773 0.5650 0.9859; neighbours 1 Cl at 1.60 Å
Cl ×1 at 0.2780 0.0898 0.7890; neighbours 1 N at 1.60 Å
Cl ×1 at 0.2689 0.7441 0.3665; neighbours 1 O at 1.63 Å, 1 Cu at 2.30 Å
Cl ×1 at 0.5733 0.0828 0.1372; neighbours 1 O at 1.65 Å, 1 Cu at 2.41 Å
Cl ×1 at 0.8152 0.0081 0.7036; neighbours 1 N at 1.60 Å
Cl ×1 at 0.7444 0.6674 0.0911; neighbours 1 N at 1.59 Å
Cl ×1 at 0.6876 0.4767 0.5269; neighbours 1 O at 1.67 Å
Cl ×1 at 0.2536 0.5738 0.8144; neighbours 1 N at 1.60 Å
Cl ×1 at 0.1139 0.2840 0.2285; neighbours 1 O at 1.66 Å, 1 Cu at 2.32 Å
O ×1 at 0.2313 0.5381 0.4261; neighbours 1 Cl at 1.63 Å, 1 Cu at 1.91 Å
O ×1 at 0.8102 0.0879 0.0893; neighbours 1 Cl at 1.65 Å, 1 Cu at 1.86 Å
O ×1 at 0.6606 0.3418 0.3713; neighbours 1 Cl at 1.67 Å, 1 Cu at 1.85 Å
O ×1 at 0.1914 0.0669 0.1732; neighbours 1 Cl at 1.66 Å, 1 Cu at 1.91 Å
Volume 185.6 Å³ per formula unit, formation energy 0.658 eV/atom

Be2Ta2O5
Space group P2/m (No. 10), 9 atoms in the conventional cell
Cell: a = 5.182 Å, b = 2.856 Å, c = 6.009 Å, β = 94.56 °
Ta ×2 at 0.7120 0.5000 0.3983; neighbours 6 O at 2.09–2.24 Å, 3 Ta at 2.60–2.86 Å
Be ×2 at 0.6583 0.0000 0.8779; neighbours 4 O at 1.59–1.80 Å
O ×2 at 0.6910 0.0000 0.1438; neighbours 2 Be at 1.59–1.80 Å, 2 Ta at 2.09 Å
O ×1 at 0.0000 0.0000 0.5000; neighbours 4 Ta at 2.12 Å
O ×2 at 0.6945 0.5000 0.7575; neighbours 2 Be at 1.62 Å, 2 Ta at 2.17–2.24 Å
Volume 88.6 Å³ per formula unit, formation energy -2.597 eV/atom